# Relaxed crystal structures (calculated, from a machine-learned potential, ±0.05 eV per atom)

### Ca3YAl3B4O15
Space group Pm (No. 6), 104 atoms in the conventional cell
Cell: a = 10.378 Å, b = 11.520 Å, c = 10.380 Å, β = 119.99 °
Ca: neighbours 6 to 9 O at 2.14–2.60 Å
Y: neighbours 6 to 9 O at 2.11–2.52 Å
Al: neighbours 6 O at 1.80–2.14 Å
B: neighbours 3 O at 1.35–1.41 Å
O: neighbours 0 to 1 B at 1.35–1.41 Å, 0 to 2 Al at 1.80–2.14 Å, 0 to 1 Y at 2.11–2.52 Å, 0 to 3 Ca at 2.14–2.60 Å
Volume 268.7 Å³ per formula unit, formation energy -86.18 eV per formula unit

### CaAl9ZrBO18
Space group P6_3/m (No. 176), 60 atoms in the conventional cell
Cell: a = 8.691 Å, c = 8.434 Å
Ca ×2; neighbours 6 O at 2.39 Å
Zr ×2; neighbours 9 O at 2.12–2.58 Å
Al ×12; neighbours 6 O at 1.84–2.07 Å
Al ×6; neighbours 6 O at 1.82–2.03 Å
B ×2; neighbours 3 O at 1.37 Å
O ×6; neighbours 3 Al at 1.87–1.90 Å, 1 Zr at 2.58 Å
O ×12; neighbours 3 Al at 1.82–1.89 Å, 1 Ca at 2.39 Å
O ×12; neighbours 3 Al at 1.89–1.94 Å, 1 Zr at 2.12 Å
O ×6; neighbours 1 B at 1.37 Å, 3 Al at 2.03–2.07 Å
Volume 275.9 Å³ per formula unit, formation energy -104.52 eV per formula unit

### Co20Al3B6
Space group Fm-3m (No. 225), 116 atoms in the conventional cell
Cell: a = 10.433 Å
Al ×4; neighbours 12 Co at 2.52 Å
Al ×8; neighbours 16 Co at 2.39–2.86 Å
Co ×32; neighbours 3 B at 2.06 Å, 1 Al at 2.39 Å, 9 Co at 2.46–2.59 Å
Co ×48; neighbours 2 B at 2.10 Å, 9 Co at 2.34–2.59 Å, 3 Al at 2.52–2.86 Å
B ×24; neighbours 8 Co at 2.06–2.10 Å
Volume 283.9 Å³ per formula unit, formation energy -7.17 eV per formula unit

### CoAl4B2O10
Space group P2_1/c (No. 14), 34 atoms in the conventional cell
Cell: a = 7.174 Å, b = 4.344 Å, c = 9.484 Å, β = 108.38 °
Al ×4; neighbours 6 O at 1.80–2.03 Å
Al ×4; neighbours 6 O at 1.80–2.02 Å
Co ×2; neighbours 6 O at 2.00–2.11 Å
B ×4; neighbours 4 O at 1.44–1.52 Å
O ×4; neighbours 1 B at 1.44 Å, 2 Al at 1.96 Å, 1 Co at 2.07 Å
O ×4; neighbours 1 B at 1.48 Å, 2 Al at 1.90–2.03 Å, 1 Co at 2.11 Å
O ×4; neighbours 3 Al at 1.80–1.82 Å
O ×4; neighbours 1 B at 1.49 Å, 2 Al at 1.88–2.02 Å, 1 Co at 2.00 Å
O ×4; neighbours 1 B at 1.52 Å, 3 Al at 1.88–2.03 Å
Volume 140.2 Å³ per formula unit, formation energy -51.46 eV per formula unit